Lowest-energy products of mixtures of solids, 0 K (calculated)

CdTe + 2 K ⟶ Cd + K2Te   −58 ± 4 kcal/mol
EuTe + Y: no products of lower energy found

* * *

In2O3 + 2 V ⟶ 2 In + V2O3
Formation energies (eV): In2O3 -9.62; V 0.00; In 0.00; V2O3 -12.79.
ΔE = 2×(0.00) + 1×(-12.79) − 1×(-9.62) − 2×(0.00) = -3.17 ± 0.14 eV

CCl4 + HoCl3: no products of lower energy found

HfS2 + Yb2S3: no products of lower energy found

* * *

Sc2Te3 + NiTe: no products of lower energy found
Ag2O + Zn → 2 Ag + ZnO   -3.29 ± 0.08 eV

* * *

ErCl3 + VCl5: no products of lower energy found
3 SnCl2 + 2 Ti → 3 Sn + 2 TiCl3   −106 ± 5 kcal/mol
Sb2S3 + ThS2: no products of lower energy found
3 PbSe2 + 4 Ho → 3 Pb + 2 Ho2Se3   −429 ± 11 kcal/mol
La2S3 + Os: no products of lower energy found
PrF3 + W: no products of lower energy found

* * *

CoO + BeO: no products of lower energy found

GdCl3 + Co: no products of lower energy found

* * *

MoTe2 + Tb2Te3: no products of lower energy found

Mn3N2 + 2 Gd → 3 Mn + 2 GdN
Formation energies (eV): Mn3N2 -1.763; Gd 0.000; Mn 0.000; GdN -3.496.
ΔE = 3×(0.000) + 2×(-3.496) − 1×(-1.763) − 2×(0.000) ≈ -5.23 ± 0.6 eV